Coordination of Ba by O alone, 8790 crystal sites (computed)

| neighbours | share |
| --- | --- |
| 12 | 44% |
| 10 | 18% |
| 9 | 14% |
| 8 | 8% |
| 11 | 7% |
| 6 | 3% |
| 7 | 2% |
| other | 3% |